Lowest-energy products of mixtures of solids, 0 K (computed)

In2Se3 + Tm2Se3: no products of lower energy found

SnI4 + Hf = Sn + HfI4
Formation energies (kcal/mol): SnI4 -49; Hf 0; Sn 0; HfI4 -119.
ΔE = 1×(0) + 1×(-119) − 1×(-49) − 1×(0) = -70 ± 3 kcal/mol

---

Crystal structures (±0.03 eV per atom)

TlIn5Se8
Space group C2/m (No. 12), 28 atoms in the conventional cell
Cell: a = 19.650 Å, b = 3.972 Å, c = 9.683 Å, β = 101.16 °
Tl ×2; neighbours 8 Se at 3.27–3.79 Å
In ×4; neighbours 6 Se at 2.52–3.62 Å
In ×4; neighbours 6 Se at 2.67–3.07 Å
In ×2; neighbours 6 Se at 2.73–2.77 Å
Se ×4; neighbours 5 In at 2.52–3.62 Å
Se ×4; neighbours 3 In at 2.62–2.77 Å, 2 Tl at 3.27 Å
Se ×4; neighbours 3 In at 2.67–2.73 Å, 2 Tl at 3.79 Å
Se ×4; neighbours 4 In at 2.59–3.07 Å
Volume 370.7 Å³ per formula unit, formation energy -8.90 eV per formula unit

---

TlInSe2
Space group I4/mcm (No. 140), 16 atoms in the conventional cell
Cell: a = 7.872 Å, c = 6.903 Å
Tl ×4; neighbours 4 Se at 2.67 Å
In ×4; neighbours 8 Se at 3.36 Å
Se ×8; neighbours 2 Tl at 2.67 Å, 4 In at 3.36 Å
Volume 106.9 Å³ per formula unit, formation energy -1.07 eV per formula unit
Same arrangement of atoms: KTlSe2, NaAlSe2, Hf2SiH

---

Tl2In3Se5
Space group C222 (No. 21), 160 atoms in the conventional cell
Cell: a = 6.795 Å, b = 11.280 Å, c = 56.355 Å
Tl ×4; neighbours 8 Se at 3.40 Å
Tl ×4; neighbours 8 Se at 3.40 Å
Tl ×4; neighbours 8 Se at 3.40 Å
Tl ×4; neighbours 8 Se at 3.40 Å
Tl ×4; neighbours 8 Se at 3.40 Å
Tl ×4; neighbours 8 Se at 3.40 Å
Tl ×4; neighbours 8 Se at 3.40 Å
Tl ×4; neighbours 8 Se at 3.40 Å
In ×8; neighbours 4 Se at 2.60 Å
In ×8; neighbours 4 Se at 2.60 Å
In ×4; neighbours 4 Se at 2.60 Å
In ×4; neighbours 8 Se at 3.39 Å
In ×4; neighbours 8 Se at 3.39 Å
In ×8; neighbours 4 Se at 2.60 Å
In ×8; neighbours 4 Se at 2.60 Å
In ×4; neighbours 4 Se at 2.60 Å
Se ×8; neighbours 3 In at 2.60–3.39 Å, 3 Tl at 3.40 Å
Se ×4; neighbours 4 In at 2.60–3.40 Å, 2 Tl at 3.40 Å
Se ×8; neighbours 4 In at 2.60–3.40 Å, 2 Tl at 3.40 Å
Se ×4; neighbours 4 In at 2.60–3.40 Å, 2 Tl at 3.40 Å
Se ×4; neighbours 2 In at 2.60 Å, 4 Tl at 3.40 Å
Se ×4; neighbours 4 In at 2.60–3.40 Å, 2 Tl at 3.40 Å
Se ×4; neighbours 4 In at 2.60–3.40 Å, 2 Tl at 3.40 Å
Se ×4; neighbours 4 In at 2.60–3.40 Å, 2 Tl at 3.40 Å
Se ×8; neighbours 2 In at 2.60 Å, 4 Tl at 3.40 Å
Se ×4; neighbours 2 In at 2.60 Å, 4 Tl at 3.40 Å
Se ×8; neighbours 2 In at 2.60 Å, 4 Tl at 3.40 Å
Se ×4; neighbours 2 In at 2.60 Å, 4 Tl at 3.40 Å
Se ×4; neighbours 2 In at 2.60 Å, 4 Tl at 3.40 Å
Se ×4; neighbours 2 In at 2.60 Å, 4 Tl at 3.40 Å
Se ×4; neighbours 2 In at 2.60 Å, 4 Tl at 3.40 Å
Se ×4; neighbours 2 In at 2.60 Å, 4 Tl at 3.40 Å
Volume 270.0 Å³ per formula unit, formation energy -5.99 eV per formula unit

---

Tl3In2Se5
Space group Aem2 (No. 39), 160 atoms in the conventional cell
Cell: a = 56.274 Å, b = 11.257 Å, c = 6.838 Å
Tl ×8; neighbours 8 Se at 3.40 Å
Tl ×8; neighbours 8 Se at 3.40 Å
Tl ×4; neighbours 8 Se at 3.40 Å
Tl ×4; neighbours 4 Se at 2.66 Å
Tl ×8; neighbours 8 Se at 3.37–3.41 Å
Tl ×4; neighbours 4 Se at 2.66 Å
Tl ×8; neighbours 8 Se at 3.37–3.41 Å
Tl ×4; neighbours 8 Se at 3.37–3.41 Å
In ×4; neighbours 4 Se at 2.61 Å
In ×4; neighbours 4 Se at 2.61 Å
In ×4; neighbours 4 Se at 2.61 Å
In ×4; neighbours 4 Se at 2.61 Å
In ×4; neighbours 4 Se at 2.61 Å
In ×4; neighbours 4 Se at 2.61 Å
In ×4; neighbours 4 Se at 2.60 Å
In ×4; neighbours 4 Se at 2.60 Å
Se ×8; neighbours 2 In at 2.61 Å, 4 Tl at 3.40 Å
Se ×4; neighbours 2 In at 2.61 Å, 4 Tl at 3.40 Å
Se ×8; neighbours 2 In at 2.61 Å, 4 Tl at 3.40 Å
Se ×4; neighbours 2 In at 2.61 Å, 4 Tl at 3.40 Å
Se ×4; neighbours 2 In at 2.61 Å, 4 Tl at 3.39 Å
Se ×8; neighbours 2 In at 2.61 Å, 4 Tl at 3.40 Å
Se ×4; neighbours 2 In at 2.61 Å, 4 Tl at 3.40 Å
Se ×4; neighbours 2 In at 2.61 Å, 4 Tl at 3.40 Å
Se ×4; neighbours 2 In at 2.61 Å, 4 Tl at 3.40 Å
Se ×8; neighbours 1 In at 2.60 Å, 5 Tl at 2.66–3.41 Å
Se ×4; neighbours 1 In at 2.60 Å, 5 Tl at 2.66–3.41 Å
Se ×8; neighbours 1 In at 2.60 Å, 5 Tl at 2.66–3.41 Å
Se ×4; neighbours 1 In at 2.60 Å, 5 Tl at 2.66–3.41 Å
Se ×4; neighbours 1 In at 2.60 Å, 5 Tl at 2.66–3.41 Å
Se ×4; neighbours 1 In at 2.60 Å, 5 Tl at 2.66–3.41 Å
Volume 270.7 Å³ per formula unit, formation energy -5.53 eV per formula unit

---

TlInSe2
Space group I4/mcm (No. 140), 16 atoms in the conventional cell
Cell: a = 7.973 Å, c = 6.806 Å
Tl ×4; neighbours 8 Se at 3.40 Å
In ×4; neighbours 4 Se at 2.60 Å
Se ×8; neighbours 2 In at 2.60 Å, 4 Tl at 3.40 Å
Volume 108.1 Å³ per formula unit, formation energy -2.45 eV per formula unit
Same arrangement of atoms: Hf2SiH, TlInS2, NaAlSe2, TlGaSe2

---

TlIn5Se7
Space group P2_1/m (No. 11), 26 atoms in the conventional cell
Cell: a = 9.412 Å, b = 4.045 Å, c = 17.709 Å, β = 100.93 °
Tl ×2; neighbours 7 Se at 3.15–3.43 Å
In ×2; neighbours 6 Se at 2.63–2.91 Å
In ×2; neighbours 4 Se at 2.65–3.58 Å, 1 In at 2.75 Å
In ×2; neighbours 5 Se at 2.63–3.44 Å, 1 In at 2.75 Å
In ×2; neighbours 6 Se at 2.72–2.80 Å
In ×2; neighbours 6 Se at 2.68–2.89 Å
Se ×2; neighbours 3 In at 2.65–2.73 Å, 2 Tl at 3.34 Å
Se ×2; neighbours 4 In at 2.64–3.58 Å
Se ×2; neighbours 5 In at 2.71–2.91 Å
Se ×2; neighbours 5 In at 2.63–3.44 Å
Se ×2; neighbours 4 In at 2.71–2.80 Å, 1 Tl at 3.43 Å
Se ×2; neighbours 3 In at 2.67–2.72 Å, 2 Tl at 3.21 Å
Se ×2; neighbours 3 In at 2.63–2.72 Å, 2 Tl at 3.15 Å
Volume 331.0 Å³ per formula unit, formation energy -8.21 eV per formula unit

---

Tl3In7Se10
Space group P-1 (No. 2), 40 atoms in the conventional cell
Cell: a = 6.576 Å, b = 10.466 Å, c = 16.195 Å, α = 102.75 °, β = 91.53 °, γ = 97.25 °
Tl ×2; neighbours 8 Se at 3.39 Å
Tl ×2; neighbours 8 Se at 3.39–3.40 Å
Tl ×2; neighbours 8 Se at 3.39–3.40 Å
In ×2; neighbours 4 Se at 2.60 Å
In ×2; neighbours 4 Se at 2.60 Å
In ×2; neighbours 4 Se at 2.60 Å
In ×2; neighbours 4 Se at 2.60 Å
In ×2; neighbours 8 Se at 3.39 Å
In ×2; neighbours 8 Se at 3.39 Å
In ×2; neighbours 4 Se at 2.60 Å
Se ×2; neighbours 4 In at 2.60–3.40 Å, 2 Tl at 3.39 Å
Se ×2; neighbours 4 In at 2.60–3.39 Å, 2 Tl at 3.39 Å
Se ×2; neighbours 4 In at 2.60–3.40 Å, 2 Tl at 3.39 Å
Se ×2; neighbours 3 In at 2.60–3.40 Å, 3 Tl at 3.39 Å
Se ×2; neighbours 4 In at 2.60–3.40 Å, 2 Tl at 3.39 Å
Se ×2; neighbours 3 In at 2.60–3.39 Å, 3 Tl at 3.40 Å
Se ×2; neighbours 3 In at 2.60–3.39 Å, 3 Tl at 3.39 Å
Se ×2; neighbours 4 In at 2.60–3.40 Å, 2 Tl at 3.39 Å
Se ×2; neighbours 4 In at 2.60–3.40 Å, 2 Tl at 3.39 Å
Se ×2; neighbours 3 In at 2.60–3.40 Å, 3 Tl at 3.39 Å
Volume 538.4 Å³ per formula unit, formation energy -11.75 eV per formula unit

---

YbIn2Se4
Space group Cccm (No. 66), 28 atoms in the conventional cell
Cell: a = 6.714 Å, b = 10.510 Å, c = 10.602 Å
Yb ×4; neighbours 8 Se at 3.10–3.19 Å
In ×8; neighbours 5 Se at 2.55–3.58 Å
Se ×8; neighbours 3 In at 2.55–3.58 Å, 2 Yb at 3.10 Å
Se ×8; neighbours 2 In at 2.59 Å, 2 Yb at 3.19 Å
Volume 187.0 Å³ per formula unit, formation energy -7.74 eV per formula unit

---

Bond lengths by coordination number

| bond | neighbours | average length, median (Å) | average length, middle 80% (Å) | crystals | example |
| --- | --- | --- | --- | --- | --- |
| In(III)–Se | 4 | 2.58 | 2.57–2.60 | 35 | K2In12Se19 |
| In(III)–Se | 6 | 2.73 | 2.72–2.76 | 6 | ZnIn2Se4 |

---

Lowest-energy products of mixtures of solids, 0 K

In2Se3 + TiSe2: no products of lower energy found

As2Se3 + MnSe: no products of lower energy found

LuBr3 + Au: no products of lower energy found

ThBr4 + Mn: no products of lower energy found

Re2O7 + As2O5: no products of lower energy found

NdCl3 + CeCl3: no products of lower energy found

PdF4 + InF3: no products of lower energy found

Pr2S3 + 2 Eu ⟶ Pr + 2 EuS + PrS
Formation energies (kcal/mol): Pr2S3 -279.8; Eu 0.0; Pr 0.0; EuS -114.3; PrS -109.0.
ΔE = 1×(0.0) + 2×(-114.3) + 1×(-109.0) − 1×(-279.8) − 2×(0.0) ≈ -58 ± 6 kcal/mol

---

Crystal structures (±0.03 eV/atom)

Na2ScInSiS2O12
Space group P1 (No. 1), 114 atoms in the conventional cell
Cell: a = 8.863 Å, b = 8.870 Å, c = 22.407 Å, α = 90.25 °, β = 90.38 °, γ = 119.94 °
Na: neighbours 5 to 8 O at 2.24–3.01 Å
Sc: neighbours 6 O at 1.95–2.26 Å
In: neighbours 6 O at 1.99–2.42 Å
Si: neighbours 4 O at 1.61–1.64 Å
S: neighbours 4 O at 1.44–1.49 Å
O: neighbours 0 to 1 S at 1.44–1.49 Å, 0 to 1 Sc at 1.95–2.26 Å, 0 to 2 Na at 2.24–3.01 Å, 0 to 1 Si at 1.61–1.64 Å, 0 to 1 In at 1.99–2.42 Å
Volume 254.4 Å³ per formula unit, formation energy −2.340 eV/atom

Na6In8Si3S9O48
Space group P1 (No. 1), 222 atoms in the conventional cell
Cell: a = 8.736 Å, b = 15.154 Å, c = 22.481 Å, α = 89.99 °, β = 89.84 °, γ = 89.94 °
Na: neighbours 6 to 7 O at 2.20–2.96 Å
In: neighbours 6 O at 1.96–2.58 Å
Si: neighbours 4 O at 1.59–1.64 Å
S: neighbours 4 O at 1.44–1.50 Å
O: neighbours 0 to 1 Si at 1.59–1.64 Å, 1 In at 1.96–2.58 Å, 0 to 2 Na at 2.20–2.96 Å, 0 to 1 S at 1.44–1.50 Å
Volume 992.1 Å³ per formula unit, formation energy −1.961 eV/atom

Na10In8Si5S7O48
Space group P1 (No. 1), 234 atoms in the conventional cell
Cell: a = 8.898 Å, b = 15.464 Å, c = 22.330 Å, α = 89.41 °, β = 89.61 °, γ = 89.86 °
Na: neighbours 5 to 8 O at 2.19–3.03 Å
In: neighbours 6 O at 1.97–2.51 Å
Si: neighbours 4 O at 1.60–1.66 Å
S: neighbours 4 O at 1.45–1.49 Å
O: neighbours 0 to 1 S at 1.45–1.49 Å, 1 In at 1.97–2.51 Å, 0 to 3 Na at 2.19–3.03 Å, 0 to 1 Si at 1.60–1.66 Å
Volume 1024.1 Å³ per formula unit, formation energy −2.111 eV/atom

Na4In2Si2SO12
Space group Cc (No. 9), 84 atoms in the conventional cell
Cell: a = 15.379 Å, b = 9.152 Å, c = 9.066 Å, β = 125.04 °
Na ×4 at 0.1574 0.9184 0.6029
Na ×4 at 0.0445 0.3803 0.2407
Na ×4 at 0.3143 0.4479 0.8869
Na ×4 at 0.2610 0.2498 0.5202
In ×4 at 0.3923 0.2621 0.3405
In ×4 at 0.1041 0.2524 0.6503
Si ×4 at 0.0003 0.0546 0.2509
Si ×4 at 0.1493 0.5967 0.5356
S ×4 at 0.3458 0.0916 0.9641
O ×4 at 0.3173 0.1228 0.0907
O ×4 at 0.4181 0.4627 0.2724
O ×4 at 0.5340 0.1564 0.4737
O ×4 at 0.1710 0.3708 0.8845
O ×4 at 0.0667 0.0535 0.7075
O ×4 at 0.9598 0.3844 0.5539
O ×4 at 0.2330 0.3205 0.2281
O ×4 at 0.4267 0.3279 0.5915
O ×4 at 0.3197 0.0620 0.4086
O ×4 at 0.2863 0.1864 0.8037
O ×4 at 0.0895 0.1449 0.4315
O ×4 at 0.1588 0.4202 0.5617
Volume 261.2 Å³ per formula unit, formation energy −2.311 eV/atom

---

Polymorphs of In2Si2O7 (±7 meV/atom)

A) Fd-3m, 102.9 Å³ per formula unit, energy above the lowest 103 meV/atom
   In: 8 O at 2.03–2.35 Å
   Si: 6 O at 1.79 Å
   O: 2 Si at 1.79 Å, 2 In at 2.35 Å
   O: 4 In at 2.03 Å
B) C2/m, 129.5 Å³ per formula unit, energy above the lowest 0 meV/atom
   In: 6 O at 2.11–2.23 Å
   Si: 4 O at 1.61–1.63 Å
   O: 1 Si at 1.63 Å, 2 In at 2.11–2.23 Å
   O: 2 Si at 1.61 Å
   O: 1 Si at 1.62 Å, 2 In at 2.14 Å

---

M11In6Si4, M = Tb, Dy, Ho and Er, space group I4/mmm (No. 139) (±0.05 eV/atom)

compound    a (Å)   c (Å)   volume per formula unit (Å³)  M–Si distance (Å)  energy of formation (eV/atom)
Tb11In6Si4  11.431  16.075  525.1                         2.80               −0.716
Dy11In6Si4  11.368  16.013  517.4                         2.79               −0.720
Ho11In6Si4  11.317  15.955  510.9                         2.78               −0.720
Er11In6Si4  11.267  15.906  504.8                         2.77               −0.715

---

Na3InRSi2SO12, R = Ti, Zr and Hf, space group Cc (No. 9) (±3 kJ/mol per atom)

compound,a (Å),b (Å),c (Å),β (°),volume per formula unit (Å³),R–O distance (Å),formation energy from the elements (kJ/mol)
Na3InTiSi2SO12,15.116,8.997,9.047,125.4,250.7,1.83,-4816
Na3InZrSi2SO12,15.648,9.082,9.129,125.6,263.9,1.97,-4977
Na3InHfSi2SO12,15.645,9.059,9.125,125.6,262.8,1.97,-5004

---

Polymorphs of In3Si (±3 kJ/mol)

A) Pm-3m, 91.8 Å³ per formula unit, relative energy 0.0 kJ/mol; a = 4.511 Å
   In (0.000, 0.500, 0.500): 8 In at 3.19 Å
   Si (0.000, 0.000, 0.000): no near neighbours

B) P6_3/mmc, 91.8 Å³ per formula unit, relative energy 1.1 kJ/mol; a = 6.387 Å, c = 5.197 Å
   In (0.342, 0.171, 0.750): 8 In at 3.11–3.27 Å, 2 Si at 3.16 Å
   Si (0.667, 0.333, 0.250): 6 In at 3.16 Å

---

Crystal structure (±0.05 eV per atom)

Li2InSi
Space group F-43m (No. 216), 16 atoms in the conventional cell
Cell: a = 6.575 Å
Li ×4 at 0.5000 0.5000 0.5000
Li ×4 at 0.7500 0.2500 0.2500
In ×4 at 0.0000 0.0000 0.0000
Si ×4 at 0.2500 0.7500 0.7500
Volume 71.1 Å³ per formula unit, formation energy -0.11 eV per formula unit
Same arrangement of atoms: Li2AuBi, Li2MgGe, ZrCuHg2, Li2MgHg